Crystal structures of NaFe12O19 (computed, ±7 meV/atom)

1) Cmcm, 336.7 Å³ per formula unit, energy above the lowest 0 meV/atom; a = 5.848 Å, b = 10.132 Å, c = 22.732 Å
   Na: 12 O at 2.80–2.95 Å
   Fe: 4 to 6 O at 1.85–2.18 Å, 0 to 1 Fe at 2.66 Å
   O: 3 to 4 Fe at 1.85–2.18 Å, 0 to 2 Na at 2.80–2.95 Å

2) P6_3/mmc, 336.7 Å³ per formula unit, energy above the lowest 0 meV/atom; a = 5.849 Å, c = 22.734 Å
   Na: 12 O at 2.81–2.93 Å
   Fe: 4 to 6 O at 1.85–2.18 Å, 0 to 1 Fe at 2.67 Å
   O: 3 to 4 Fe at 1.85–2.18 Å, 0 to 2 Na at 2.81–2.93 Å

3) P-3m1, 336.7 Å³ per formula unit, energy above the lowest 0 meV/atom; a = 5.849 Å, c = 22.731 Å
   Na: 12 O at 2.80–2.93 Å
   Fe: 4 to 6 O at 1.85–2.18 Å, 0 to 1 Fe at 2.67 Å
   O: 3 to 4 Fe at 1.85–2.18 Å, 0 to 2 Na at 2.80–2.93 Å

* * *

Crystal structures of Na7Fe2O8 (±3 kcal/mol)

a) P1, 229.3 Å³ per formula unit, energy above the lowest 3.6 kcal/mol; a = 5.726 Å, b = 9.033 Å, c = 17.735 Å, α = 90.5 °, β = 90.3 °, γ = 91.2 °
   Na: 4 to 7 O at 2.17–3.04 Å
   Fe: 4 O at 1.70–1.81 Å
   O: 1 Fe at 1.70–1.81 Å, 4 to 6 Na at 2.17–3.04 Å
b) P-1, 233.2 Å³ per formula unit, energy above the lowest 0.0 kcal/mol; a = 5.817 Å, b = 8.646 Å, c = 18.581 Å, α = 88.9 °, β = 87.8 °, γ = 87.7 °
   Na: 4 to 6 O at 2.20–2.92 Å
   Fe: 4 O at 1.71–1.80 Å
   O: 1 Fe at 1.71–1.80 Å, 3 to 5 Na at 2.20–2.92 Å

* * *

Relaxed crystal structures (±3 kJ/mol per atom)

NaMg14FeO16
Space group P4/mmm (No. 123), 32 atoms in the conventional cell
Cell: a = 8.414 Å, c = 4.213 Å
Na ×1; neighbours 6 O at 2.11–2.24 Å
Mg ×2; neighbours 6 O at 1.97–2.19 Å
Mg ×4; neighbours 6 O at 2.06–2.15 Å
Mg ×4; neighbours 6 O at 2.06–2.15 Å
Mg ×4; neighbours 6 O at 2.06–2.16 Å
Fe ×1; neighbours 6 O at 2.02–2.11 Å
O ×4; neighbours 1 Fe at 2.02 Å, 5 Mg at 2.11–2.19 Å
O ×4; neighbours 5 Mg at 1.97–2.11 Å, 1 Na at 2.24 Å
O ×4; neighbours 6 Mg at 2.09–2.12 Å
O ×1; neighbours 2 Fe at 2.11 Å, 4 Mg at 2.15 Å
O ×2; neighbours 6 Mg at 2.06–2.15 Å
O ×1; neighbours 4 Mg at 2.06 Å, 2 Na at 2.11 Å
Volume 298.2 Å³ per formula unit, formation energy −9030 kJ/mol
Same arrangement of atoms: KMg14CeO16, NaMg14WO16, LiMg14GaO16, Mg14NiTiO16

Na4MgFeP3O12
Space group R3c (No. 161), 126 atoms in the conventional cell
Cell: a = 8.857 Å, c = 21.079 Å
Na ×18; neighbours 8 O at 2.41–3.04 Å
Na ×6; neighbours 6 O at 2.37 Å
Mg ×6; neighbours 6 O at 1.99–2.10 Å
Fe ×6; neighbours 6 O at 1.97–2.07 Å
P ×18; neighbours 4 O at 1.51–1.55 Å
O ×18; neighbours 1 P at 1.51 Å, 1 Mg at 1.99 Å, 2 Na at 2.43–3.04 Å
O ×18; neighbours 1 P at 1.55 Å, 1 Fe at 1.97 Å, 2 Na at 2.58–2.92 Å
O ×18; neighbours 1 P at 1.53 Å, 1 Mg at 2.10 Å, 3 Na at 2.37–2.45 Å
O ×18; neighbours 1 P at 1.55 Å, 1 Fe at 2.07 Å, 3 Na at 2.38–2.50 Å
Volume 238.7 Å³ per formula unit, formation energy −5198 kJ/mol
Same arrangement of atoms: Na4MgGaP3O12, Na4MgAlP3O12, Na4AlNbSi3O12, Na4NiFeP3O12

Na7Mg7Fe5P12O48
Space group P1 (No. 1), 79 atoms in the conventional cell
Cell: a = 8.503 Å, b = 9.129 Å, c = 11.964 Å, α = 106.82 °, β = 95.94 °, γ = 104.36 °
Na: neighbours 8 O at 2.27–3.02 Å
Mg: neighbours 6 O at 1.95–2.21 Å
Fe: neighbours 6 O at 1.91–2.16 Å
P: neighbours 4 O at 1.51–1.57 Å
O: neighbours 1 P at 1.51–1.57 Å, 0 to 2 Fe at 1.91–2.16 Å, 0 to 2 Mg at 1.95–2.21 Å, 0 to 2 Na at 2.27–3.02 Å
Volume 845.6 Å³ per formula unit, formation energy −20098 kJ/mol

Na2MgFe2P3O12
Space group C2 (No. 5), 80 atoms in the conventional cell
Cell: a = 11.664 Å, b = 12.424 Å, c = 6.457 Å, β = 113.90 °
Na ×2; neighbours 8 O at 2.41–2.97 Å
Na ×2; neighbours 8 O at 2.33–2.92 Å
Na ×4; neighbours 8 O at 2.28–2.86 Å
Mg ×2; neighbours 6 O at 2.10–2.14 Å
Mg ×2; neighbours 6 O at 2.09–2.16 Å
Fe ×4; neighbours 6 O at 1.95–2.16 Å
Fe ×4; neighbours 6 O at 1.93–2.09 Å
P ×2; neighbours 4 O at 1.52–1.55 Å
P ×2; neighbours 4 O at 1.53 Å
P ×4; neighbours 4 O at 1.52–1.56 Å
P ×4; neighbours 4 O at 1.52–1.55 Å
O ×4; neighbours 1 P at 1.52 Å, 1 Fe at 1.95 Å, 2 Na at 2.28–2.86 Å
O ×4; neighbours 1 P at 1.53 Å, 1 Fe at 1.93 Å, 2 Na at 2.30–2.85 Å
O ×4; neighbours 1 P at 1.52 Å, 1 Mg at 2.10 Å, 2 Na at 2.41–2.54 Å
O ×4; neighbours 1 P at 1.52 Å, 1 Mg at 2.09 Å, 2 Na at 2.43–2.51 Å
O ×4; neighbours 1 P at 1.55 Å, 1 Fe at 2.04 Å, 1 Mg at 2.16 Å, 1 Na at 2.97 Å
O ×4; neighbours 1 P at 1.54 Å, 1 Fe at 2.07 Å, 1 Mg at 2.14 Å, 1 Na at 2.81 Å
O ×4; neighbours 1 P at 1.55 Å, 2 Fe at 2.04–2.16 Å
O ×4; neighbours 1 P at 1.55 Å, 2 Fe at 2.09 Å
O ×4; neighbours 1 P at 1.53 Å, 1 Fe at 2.08 Å, 2 Na at 2.33–2.49 Å
O ×4; neighbours 1 P at 1.55 Å, 1 Fe at 2.03 Å, 2 Na at 2.41–2.51 Å
O ×4; neighbours 1 P at 1.54 Å, 1 Fe at 2.09 Å, 1 Mg at 2.11 Å, 1 Na at 2.65 Å
O ×4; neighbours 1 P at 1.56 Å, 1 Fe at 2.06 Å, 1 Mg at 2.13 Å, 1 Na at 2.92 Å
Volume 213.9 Å³ per formula unit, formation energy −4824 kJ/mol

* * *

Relaxed crystal structure (±0.03 eV per atom)

### NaFe2O4
Space group R-3m (No. 166), 42 atoms in the conventional cell
Cell: a = 6.094 Å, c = 14.600 Å
Na ×6; neighbours 4 O at 2.10–2.15 Å
Fe ×3; neighbours 6 O at 1.88 Å
Fe ×9; neighbours 6 O at 1.98–2.05 Å
O ×18; neighbours 3 Fe at 1.88–2.05 Å, 1 Na at 2.15 Å
O ×6; neighbours 3 Fe at 1.98 Å, 1 Na at 2.10 Å
Volume 78.3 Å³ per formula unit, formation energy -10.80 eV per formula unit

* * *

Crystal structures of NaMg14FeO16 (±7 meV/atom)

A) P4/mmm, 298.2 Å³ per formula unit, relative energy 9 meV/atom; a = 8.414 Å, c = 4.213 Å
   Na: 6 O at 2.11–2.24 Å
   Mg: 6 O at 1.97–2.19 Å
   Fe: 6 O at 2.02–2.11 Å
   O: 0 to 2 Fe at 2.02–2.11 Å, 4 to 6 Mg at 1.97–2.19 Å, 0 to 2 Na at 2.11–2.24 Å
B) Pmmm, 298.0 Å³ per formula unit, relative energy 0 meV/atom; a = 4.213 Å, b = 8.403 Å, c = 8.418 Å
   Na: 6 O at 2.11–2.26 Å
   Mg: 6 O at 1.99–2.17 Å
   Fe: 6 O at 1.94–2.11 Å
   O: 0 to 2 Fe at 1.94–2.11 Å, 4 to 6 Mg at 1.99–2.17 Å, 0 to 2 Na at 2.11–2.26 Å

* * *

Crystal structures of NaFe2O3 (±4 kJ/mol)

1) P-3m1, 61.4 Å³ per formula unit, relative energy 0.0 kJ/mol; a = 3.023 Å, c = 7.760 Å
   Na: 6 O at 2.36 Å
   Fe: 6 O at 2.01–2.17 Å
   O: 3 to 6 Fe at 2.01–2.17 Å, 0 to 3 Na at 2.36 Å
2) C2/m, 61.4 Å³ per formula unit, relative energy 30.9 kJ/mol; a = 5.304 Å, b = 9.256 Å, c = 10.097 Å, β = 97.4 °
   Na: 6 O at 2.23–2.34 Å
   Fe: 5 to 6 O at 1.93–2.25 Å
   O: 2 to 6 Fe at 1.93–2.25 Å, 0 to 4 Na at 2.23–2.34 Å